# Relaxed crystal structures (computed, ±5 kJ/mol per atom)

CaTa4O14
Space group C2 (No. 5), 38 atoms in the conventional cell
Cell: a = 12.562 Å, b = 7.332 Å, c = 7.374 Å, β = 122.21 °
Ca ×2 at 0.5000 0.9896 0.0000; neighbours 8 O at 2.47–2.71 Å
Ta ×2 at 0.5000 0.4814 0.5000; neighbours 6 O at 1.91–2.09 Å
Ta ×4 at 0.2590 0.2487 0.0308; neighbours 6 O at 1.90–2.17 Å
Ta ×2 at 0.5000 0.4979 0.0000; neighbours 6 O at 1.93–2.00 Å
O ×4 at 0.3813 0.7043 0.9420; neighbours 2 Ta at 1.91–2.00 Å, 1 Ca at 2.47 Å
O ×4 at 0.3743 0.3049 0.3238; neighbours 2 Ta at 1.90–1.92 Å
O ×4 at 0.6873 0.0016 0.9551; neighbours 2 Ta at 1.92–2.01 Å, 1 Ca at 2.55 Å
O ×4 at 0.0524 0.0246 0.3033; neighbours 2 Ta at 1.91–1.98 Å
O ×4 at 0.3814 0.6902 0.3019; neighbours 2 Ta at 2.09–2.17 Å
O ×4 at 0.3771 0.3098 0.9374; neighbours 2 Ta at 1.93–1.99 Å, 1 Ca at 2.71 Å
O ×4 at 0.6386 0.9811 0.4227; neighbours 1 Ca at 2.64 Å
Volume 287.4 Å³ per formula unit, formation energy -4028 kJ/mol

---

Mo3Te2Se4
Space group P3m1 (No. 156), 9 atoms in the conventional cell
Cell: a = 3.351 Å, c = 29.035 Å
Te ×1 at 0.0000 0.0000 0.5111; neighbours 3 Mo at 2.69 Å
Te ×1 at 0.0000 0.0000 0.6395; neighbours 3 Mo at 2.68 Å
Mo ×1 at 0.6667 0.3333 0.1230; neighbours 6 Se at 2.54 Å
Mo ×1 at 0.6667 0.3333 0.5754; neighbours 6 Te at 2.68 Å, 6 Mo at 3.35 Å
Mo ×1 at 0.0000 0.0000 0.3426; neighbours 6 Se at 2.54 Å
Se ×1 at 0.6667 0.3333 0.3991; neighbours 3 Mo at 2.54 Å
Se ×1 at 0.0000 0.0000 0.0665; neighbours 3 Mo at 2.54 Å
Se ×1 at 0.0000 0.0000 0.1795; neighbours 3 Mo at 2.54 Å
Se ×1 at 0.6667 0.3333 0.2861; neighbours 3 Mo at 2.54 Å
Volume 282.3 Å³ per formula unit, formation energy -491 kJ/mol
Same arrangement of atoms: W3Te2Se4

---

Ag2Se
Space group Pnma (No. 62), 12 atoms in the conventional cell
Cell: a = 7.025 Å, b = 4.848 Å, c = 6.935 Å
Ag ×4 at 0.4235 0.7500 0.6988; neighbours 4 Se at 2.64–2.86 Å
Ag ×4 at 0.6104 0.7500 0.0740; neighbours 4 Se at 2.76–2.82 Å
Se ×4 at 0.7801 0.2500 0.9657; neighbours 8 Ag at 2.64–2.86 Å
Volume 59.0 Å³ per formula unit, formation energy -36 kJ/mol

---

W5O14
Space group P2_1 (No. 4), 152 atoms in the conventional cell
Cell: a = 3.641 Å, b = 26.639 Å, c = 21.392 Å, β = 90.54 °
W: neighbours 4 to 7 O at 1.68–2.82 Å, 0 to 2 W at 2.58–2.80 Å
O: neighbours 1 to 3 W at 1.68–2.82 Å, 0 to 1 O at 1.48 Å
Volume 259.3 Å³ per formula unit, formation energy -3178 kJ/mol

---

RuPtGa2
Space group P4/mmm (No. 123), 4 atoms in the conventional cell
Cell: a = 4.179 Å, c = 3.173 Å
Ga ×2 at 0.0000 0.5000 0.0000; neighbours 4 Ru at 2.62 Å, 4 Pt at 2.62 Å, 4 Ga at 2.95 Å
Ru ×1 at 0.5000 0.5000 0.5000; neighbours 8 Ga at 2.62 Å, 4 Pt at 2.95 Å, 2 Ru at 3.17 Å
Pt ×1 at 0.0000 0.0000 0.5000; neighbours 8 Ga at 2.62 Å, 4 Ru at 2.95 Å, 2 Pt at 3.17 Å
Volume 55.4 Å³ per formula unit, formation energy -217 kJ/mol
Same arrangement of atoms: OsPtAl2

---

NaSrAs
Space group P-62m (No. 189), 9 atoms in the conventional cell
Cell: a = 7.786 Å, c = 4.556 Å
Na ×3 at 0.2415 0.0000 0.5000; neighbours 4 As at 2.95–3.02 Å, 2 Na at 3.26 Å, 6 Sr at 3.51–3.62 Å
Sr ×3 at 0.0000 0.5846 0.0000; neighbours 5 As at 3.23–3.27 Å, 6 Na at 3.51–3.62 Å, 6 Sr at 4.06–4.56 Å
As ×2 at 0.6667 0.3333 0.5000; neighbours 3 Na at 3.02 Å, 6 Sr at 3.27 Å
As ×1 at 0.0000 0.0000 0.0000; neighbours 6 Na at 2.95 Å, 3 Sr at 3.23 Å
Volume 79.7 Å³ per formula unit, formation energy -297 kJ/mol
Same arrangement of atoms: UIrSn, LiYGe, MgDyIn, HfOsGe

---

MgNdHg2
Space group Fm-3m (No. 225), 16 atoms in the conventional cell
Cell: a = 7.191 Å
Nd ×4 at 0.5000 0.5000 0.0000; neighbours 8 Hg at 3.11 Å, 6 Mg at 3.60 Å
Mg ×4 at 0.0000 0.5000 0.0000; neighbours 8 Hg at 3.11 Å, 6 Nd at 3.60 Å
Hg ×8 at 0.7500 0.2500 0.7500; neighbours 4 Mg at 3.11 Å, 4 Nd at 3.11 Å
Volume 92.9 Å³ per formula unit, formation energy -229 kJ/mol
Same arrangement of atoms: NaSmTl2, PmYAl2, LaEuCd2, YLuZn2

---

CaSn2O4
Space group Pnma (No. 62), 28 atoms in the conventional cell
Cell: a = 10.150 Å, b = 3.188 Å, c = 11.876 Å
Ca ×4 at 0.7710 0.7500 0.3446; neighbours 7 O at 2.27–2.91 Å
Sn ×4 at 0.9444 0.2500 0.1133; neighbours 6 O at 1.96–2.18 Å
Sn ×4 at 0.0894 0.7500 0.3924; neighbours 6 O at 2.22–2.84 Å
O ×4 at 0.4382 0.2500 0.0939; neighbours 3 Sn at 2.22–2.41 Å, 2 Ca at 2.44 Å
O ×4 at 0.4630 0.2500 0.6934; neighbours 3 Sn at 2.08–2.42 Å, 1 Ca at 2.42 Å
O ×4 at 0.1114 0.2500 0.0021; neighbours 3 Sn at 2.15–2.18 Å, 2 Ca at 2.91 Å
O ×4 at 0.2122 0.7500 0.7903; neighbours 3 Sn at 1.96–2.84 Å, 2 Ca at 2.27 Å
Volume 96.1 Å³ per formula unit, formation energy -1394 kJ/mol